Relaxed crystal structures (calculated, machine-learned potential, ±0.05 eV/atom)

SrCdB2O5
Space group Pbca (No. 61), 72 atoms in the conventional cell
Cell: a = 5.741 Å, b = 12.614 Å, c = 11.932 Å
Sr ×8; neighbours 9 O at 2.51–3.20 Å
Cd ×8; neighbours 6 O at 2.24–2.36 Å
B ×8; neighbours 3 O at 1.37–1.39 Å
B ×8; neighbours 3 O at 1.36–1.43 Å
O ×8; neighbours 1 B at 1.36 Å, 1 Cd at 2.30 Å, 2 Sr at 2.51–2.57 Å
O ×8; neighbours 2 B at 1.39–1.43 Å, 1 Sr at 2.57 Å
O ×8; neighbours 1 B at 1.37 Å, 2 Cd at 2.24 Å, 1 Sr at 2.54 Å
O ×8; neighbours 1 B at 1.37 Å, 2 Cd at 2.24–2.36 Å, 2 Sr at 2.71–3.20 Å
O ×8; neighbours 1 B at 1.36 Å, 1 Cd at 2.31 Å, 3 Sr at 2.53–3.03 Å
Volume 108.0 Å³ per formula unit, formation energy -2.672 eV/atom

Na9Zn2Ta10Si9P9O72
Space group P1 (No. 1), 111 atoms in the conventional cell
Cell: a = 8.757 Å, b = 8.764 Å, c = 22.070 Å, α = 89.91 °, β = 89.94 °, γ = 60.18 °
Na: neighbours 6 to 7 O at 2.22–3.00 Å
Ta: neighbours 6 O at 1.87–2.09 Å
Zn: neighbours 5 to 6 O at 1.96–2.33 Å
Si: neighbours 4 O at 1.55–1.67 Å
P: neighbours 4 O at 1.48–1.57 Å
O: neighbours 0 to 1 P at 1.48–1.57 Å, 0 to 1 Ta at 1.87–2.09 Å, 0 to 1 Si at 1.55–1.67 Å, 0 to 3 Na at 2.22–3.00 Å, 0 to 1 Zn at 1.96–2.33 Å
Volume 1469.6 Å³ per formula unit, formation energy -2.845 eV/atom

Li2FeZr7P12O48
Space group P1 (No. 1), 70 atoms in the conventional cell
Cell: a = 8.835 Å, b = 8.961 Å, c = 12.294 Å, α = 89.98 °, β = 89.78 °, γ = 89.85 °
Li: neighbours 4 O at 2.00–2.08 Å
Zr: neighbours 6 O at 1.98–2.17 Å
Fe: neighbours 6 O at 1.89–2.09 Å
P: neighbours 4 O at 1.49–1.58 Å
O: neighbours 1 P at 1.49–1.58 Å, 0 to 1 Zr at 1.98–2.17 Å, 0 to 1 Fe at 1.89–2.09 Å, 0 to 1 Li at 2.00–2.08 Å
Volume 973.3 Å³ per formula unit, formation energy -2.817 eV/atom

ScPd2Al
Space group Fm-3m (No. 225), 16 atoms in the conventional cell
Cell: a = 6.312 Å
Sc ×4; neighbours 8 Pd at 2.73 Å, 6 Al at 3.16 Å
Al ×4; neighbours 8 Pd at 2.73 Å, 6 Sc at 3.16 Å
Pd ×8; neighbours 4 Al at 2.73 Å, 4 Sc at 2.73 Å, 6 Pd at 3.16 Å
Volume 62.9 Å³ per formula unit, formation energy -0.978 eV/atom
Same arrangement of atoms: HfPd2Al, FeRh2Cu, LiPd2Cd, Y2IrAg

BiSO6
Space group P2_1/c (No. 14), 32 atoms in the conventional cell
Cell: a = 6.222 Å, b = 12.639 Å, c = 7.929 Å, β = 129.11 °
Bi ×4; neighbours 5 O at 2.09–2.43 Å
S ×4; neighbours 4 O at 1.47–1.49 Å
O ×4; neighbours 1 S at 1.49 Å, 1 Bi at 2.41 Å
O ×4; neighbours 1 S at 1.47 Å, 1 Bi at 2.42 Å
O ×4; neighbours 1 S at 1.49 Å, 1 Bi at 2.24 Å
O ×4; neighbours 1 S at 1.47 Å, 1 Bi at 2.43 Å
O ×4; neighbours 1 O at 1.20 Å
O ×4; neighbours 1 Bi at 2.09 Å
Volume 121.0 Å³ per formula unit, formation energy -0.921 eV/atom

NaZnSc3S6O24
Space group P3 (No. 143), 105 atoms in the conventional cell
Cell: a = 8.548 Å, c = 22.620 Å
Na ×1; neighbours 6 O at 2.38–2.50 Å
Na ×1; neighbours 6 O at 2.42–2.69 Å
Na ×1; neighbours 6 O at 2.51–2.53 Å
Sc ×1; neighbours 6 O at 2.07 Å
Sc ×1; neighbours 6 O at 2.04–2.10 Å
Sc ×1; neighbours 6 O at 2.07 Å
Sc ×1; neighbours 6 O at 2.03–2.10 Å
Sc ×1; neighbours 6 O at 2.06–2.10 Å
Sc ×1; neighbours 6 O at 2.06–2.07 Å
Sc ×1; neighbours 6 O at 2.06 Å
Sc ×1; neighbours 6 O at 2.06 Å
Sc ×1; neighbours 6 O at 2.06 Å
Zn ×1; neighbours 6 O at 2.07–2.09 Å
Zn ×1; neighbours 6 O at 2.04–2.10 Å
Zn ×1; neighbours 6 O at 2.06–2.11 Å
S ×3; neighbours 4 O at 1.45–1.48 Å
S ×3; neighbours 4 O at 1.45–1.48 Å
S ×3; neighbours 4 O at 1.46 Å
S ×3; neighbours 4 O at 1.45–1.48 Å
S ×3; neighbours 4 O at 1.46 Å
S ×3; neighbours 4 O at 1.44–1.48 Å
O ×3; neighbours 1 S at 1.45 Å, 1 Zn at 2.09 Å
O ×3; neighbours 1 S at 1.45 Å, 1 Zn at 2.04 Å
O ×3; neighbours 1 S at 1.47 Å, 1 Sc at 2.07 Å
O ×3; neighbours 1 S at 1.47 Å, 1 Sc at 2.04 Å
O ×3; neighbours 1 S at 1.47 Å, 1 Sc at 2.07 Å
O ×3; neighbours 1 S at 1.47 Å, 1 Sc at 2.03 Å
O ×3; neighbours 1 S at 1.45 Å, 1 Zn at 2.06 Å
O ×3; neighbours 1 S at 1.47 Å, 1 Sc at 2.06 Å
O ×3; neighbours 1 S at 1.47 Å, 1 Sc at 2.06 Å
O ×3; neighbours 1 S at 1.47 Å, 1 Sc at 2.06 Å
O ×3; neighbours 1 S at 1.47 Å, 1 Sc at 2.08 Å
O ×3; neighbours 1 S at 1.47 Å, 1 Sc at 2.06 Å
O ×3; neighbours 1 S at 1.44 Å, 1 Zn at 2.07 Å
O ×3; neighbours 1 S at 1.46 Å, 1 Zn at 2.10 Å, 1 Na at 2.38 Å
O ×3; neighbours 1 S at 1.46 Å, 1 Sc at 2.07 Å
O ×3; neighbours 1 S at 1.48 Å, 1 Sc at 2.10 Å, 1 Na at 2.50 Å
O ×3; neighbours 1 S at 1.48 Å, 1 Sc at 2.07 Å, 1 Na at 2.69 Å
O ×3; neighbours 1 S at 1.48 Å, 1 Sc at 2.10 Å, 1 Na at 2.53 Å
O ×3; neighbours 1 S at 1.47 Å, 1 Zn at 2.11 Å, 1 Na at 2.42 Å
O ×3; neighbours 1 S at 1.48 Å, 1 Sc at 2.10 Å, 1 Na at 2.51 Å
O ×3; neighbours 1 S at 1.46 Å, 1 Sc at 2.07 Å
O ×3; neighbours 1 S at 1.46 Å, 1 Sc at 2.07 Å
O ×3; neighbours 1 S at 1.46 Å, 1 Sc at 2.06 Å
O ×3; neighbours 1 S at 1.46 Å, 1 Sc at 2.07 Å
Volume 477.1 Å³ per formula unit, formation energy -2.230 eV/atom
Same arrangement of atoms: NaMgGa3S6O24, NaMgAl3S6O24, NaZnIn3S6O24

Nd2Cl2O
Space group P-1 (No. 2), 5 atoms in the conventional cell
Cell: a = 3.524 Å, b = 3.663 Å, c = 9.560 Å, α = 85.32 °, β = 89.31 °, γ = 90.00 °
Nd ×2; neighbours 2 O at 2.36 Å, 4 Cl at 2.91 Å
Cl ×2; neighbours 4 Nd at 2.91 Å
O ×1; neighbours 4 Nd at 2.36 Å
Volume 123.0 Å³ per formula unit, formation energy -2.450 eV/atom

CuP4S3Br
Space group Cmce (No. 64), 72 atoms in the conventional cell
Cell: a = 7.587 Å, b = 21.973 Å, c = 9.947 Å
Cu ×8; neighbours 2 P at 2.26 Å, 2 Br at 2.46 Å
P ×8; neighbours 3 S at 2.10 Å
P ×8; neighbours 1 S at 2.10 Å, 2 P at 2.26 Å
P ×16; neighbours 1 S at 2.08 Å, 2 P at 2.21–2.26 Å, 1 Cu at 2.26 Å
S ×16; neighbours 2 P at 2.08–2.11 Å
S ×8; neighbours 2 P at 2.10 Å
Br ×8; neighbours 2 Cu at 2.46 Å
Volume 207.3 Å³ per formula unit, formation energy -0.266 eV/atom


Relaxed crystal structures (±1.2 kcal/mol per atom)

PbH4P2O4
Space group C2/c (No. 15), 44 atoms in the conventional cell
Cell: a = 15.444 Å, b = 5.963 Å, c = 5.947 Å, β = 95.55 °
P ×8 at 0.6403 0.2540 0.2858; neighbours 2 H at 1.40 Å, 2 O at 1.51 Å
H ×8 at 0.8008 0.3694 0.8299; neighbours 1 P at 1.40 Å
H ×8 at 0.6955 0.3890 0.4288; neighbours 1 P at 1.40 Å
Pb ×4 at 0.5000 0.7510 0.2500; neighbours 8 O at 2.63–2.66 Å
O ×8 at 0.9128 0.9032 0.3810; neighbours 1 P at 1.51 Å, 2 Pb at 2.63 Å
O ×8 at 0.5914 0.9035 0.9276; neighbours 1 P at 1.51 Å, 2 Pb at 2.65 Å
Volume 136.3 Å³ per formula unit, formation energy −302 kcal/mol

---

MgSc2
Space group Cmcm (No. 63), 12 atoms in the conventional cell
Cell: a = 3.407 Å, b = 16.207 Å, c = 5.140 Å
Mg ×4 at 0.0000 0.0650 0.7500; neighbours 8 Sc at 3.13–3.16 Å, 4 Mg at 3.32–3.41 Å
Sc ×4 at 0.5000 0.9011 0.7500; neighbours 6 Mg at 3.13–3.16 Å, 8 Sc at 3.29–4.11 Å
Sc ×4 at 0.5000 0.2273 0.7500; neighbours 2 Mg at 3.13 Å, 10 Sc at 3.17–3.41 Å
Volume 71.0 Å³ per formula unit, formation energy −2 kcal/mol

---

LiAg2F4
Space group F222 (No. 22), 56 atoms in the conventional cell
Cell: a = 6.183 Å, b = 10.120 Å, c = 12.033 Å
Li ×4 at 0.0000 0.0000 0.0000; neighbours 4 F at 1.84 Å
Li ×4 at 0.2500 0.7500 0.2500; neighbours 4 F at 1.82 Å
Ag ×8 at 0.0000 0.6536 0.0000; neighbours 4 F at 2.05–2.10 Å
Ag ×8 at 0.2500 0.9265 0.7500; neighbours 6 F at 2.35–2.56 Å
F ×16 at 0.6864 0.6218 0.0617; neighbours 1 Li at 1.84 Å, 2 Ag at 2.10–2.35 Å
F ×16 at 0.9030 0.6374 0.8373; neighbours 1 Li at 1.82 Å, 3 Ag at 2.05–2.56 Å
Volume 94.1 Å³ per formula unit, formation energy −270 kcal/mol